MgHoL2O6 in Pmn2_1 (No. 31): L = Mn, Fe, Co and Ni (computed, from a machine-learned potential, ±3 kJ/mol per atom)

| compound | a (Å) | b (Å) | c (Å) | energy of formation (kJ/mol) |
| --- | --- | --- | --- | --- |
| MgHoMn2O6 | 7.382 | 5.344 | 5.095 | -2582 |
| MgHoFe2O6 | 7.432 | 5.405 | 5.107 | -2330 |
| MgHoCo2O6 | 7.229 | 5.261 | 4.997 | -2103 |
| MgHoNi2O6 | 7.236 | 5.297 | 5.026 | -2004 |